# Relaxed crystal structures (computed, ±0.05 eV/atom)

### KMnH4Cl3O2
Space group P-1 (No. 2), 22 atoms in the conventional cell
Cell: a = 5.935 Å, b = 6.383 Å, c = 9.790 Å, α = 100.71 °, β = 94.15 °, γ = 107.56 °
K ×2; neighbours 1 O at 3.00 Å, 7 Cl at 3.08–3.38 Å
Mn ×2; neighbours 3 O at 2.18–2.35 Å, 3 Cl at 2.40–2.54 Å
H ×2; neighbours 1 O at 0.98 Å
H ×2; neighbours 1 O at 0.98 Å
H ×2; neighbours 1 O at 0.97 Å
H ×2; neighbours 1 O at 0.97 Å
Cl ×2; neighbours 1 Mn at 2.54 Å, 1 K at 3.25 Å
Cl ×2; neighbours 1 Mn at 2.44 Å, 3 K at 3.10–3.38 Å
Cl ×2; neighbours 1 Mn at 2.40 Å, 3 K at 3.08–3.20 Å
O ×2; neighbours 2 H at 0.98 Å, 2 Mn at 2.29–2.35 Å
O ×2; neighbours 2 H at 0.97 Å, 1 Mn at 2.18 Å, 1 K at 3.00 Å
Volume 172.1 Å³ per formula unit, formation energy -1.505 eV/atom

### KOsH18N6Cl4O8
Space group P1 (No. 1), 38 atoms in the conventional cell
Cell: a = 6.965 Å, b = 7.115 Å, c = 9.449 Å, α = 87.27 °, β = 70.11 °, γ = 64.45 °
K ×1; neighbours 6 O at 2.76–3.44 Å, 4 Cl at 3.06–3.96 Å
H ×1; neighbours 1 N at 1.02 Å
H ×1; neighbours 1 N at 1.02 Å
H ×1; neighbours 1 N at 1.02 Å
H ×1; neighbours 1 N at 1.02 Å
H ×1; neighbours 1 N at 1.02 Å
H ×1; neighbours 1 N at 1.03 Å
H ×1; neighbours 1 H at 0.74 Å
H ×1; neighbours 1 N at 1.02 Å
H ×1; neighbours 1 N at 1.02 Å
H ×1; neighbours 1 N at 1.02 Å
H ×1; neighbours 1 H at 0.74 Å
H ×1; neighbours 1 N at 1.03 Å
H ×1; neighbours 1 N at 1.02 Å
H ×1; neighbours 1 N at 1.03 Å
H ×1; neighbours 1 N at 1.03 Å
H ×1; neighbours 1 N at 1.02 Å
H ×1; neighbours 1 N at 1.03 Å
H ×1; neighbours 1 N at 1.02 Å
Os ×1; neighbours 6 N at 1.87–2.16 Å
N ×1; neighbours 2 H at 1.02 Å, 1 Os at 1.87 Å
N ×1; neighbours 3 H at 1.02 Å, 1 Os at 2.11 Å
N ×1; neighbours 2 H at 1.02 Å, 1 Os at 1.87 Å
N ×1; neighbours 3 H at 1.02 Å, 1 Os at 2.16 Å
N ×1; neighbours 3 H at 1.02 Å, 1 Os at 2.11 Å
N ×1; neighbours 3 H at 1.02 Å, 1 Os at 2.15 Å
Cl ×1; neighbours 4 O at 1.44 Å, 1 K at 3.58 Å
Cl ×1; neighbours 1 K at 3.11 Å
Cl ×1; neighbours 1 K at 3.06 Å
Cl ×1; neighbours 4 O at 1.43–1.45 Å, 1 K at 3.96 Å
O ×1; neighbours 1 Cl at 1.45 Å, 1 K at 3.12 Å
O ×1; neighbours 1 Cl at 1.45 Å, 1 K at 3.44 Å
O ×1; neighbours 1 Cl at 1.44 Å, 1 K at 2.76 Å
O ×1; neighbours 1 Cl at 1.45 Å, 1 K at 2.84 Å
O ×1; neighbours 1 Cl at 1.44 Å, 1 K at 2.77 Å
O ×1; neighbours 1 Cl at 1.44 Å
O ×1; neighbours 1 Cl at 1.44 Å, 1 K at 2.85 Å
O ×1; neighbours 1 Cl at 1.43 Å
Volume 394.6 Å³ per formula unit, formation energy -0.371 eV/atom

### KOsH18N6Cl4O8
Space group R-3 (No. 148), 114 atoms in the conventional cell
Cell: a = 6.959 Å, c = 27.133 Å
K ×3; neighbours 6 O at 2.83 Å, 2 Cl at 3.24 Å
H ×18; neighbours 1 N at 1.02 Å
H ×18; neighbours 1 N at 1.02 Å
H ×18; neighbours 1 N at 1.02 Å
Os ×3; neighbours 6 N at 2.12 Å
N ×18; neighbours 3 H at 1.02 Å, 1 Os at 2.12 Å
Cl ×6; neighbours 4 O at 1.44 Å
Cl ×6; neighbours 1 K at 3.24 Å
O ×6; neighbours 1 Cl at 1.44 Å
O ×18; neighbours 1 Cl at 1.44 Å, 1 K at 2.83 Å
Volume 379.3 Å³ per formula unit, formation energy -0.473 eV/atom

### KRuH18N6Cl4O8
Space group R-3m (No. 166), 114 atoms in the conventional cell
Cell: a = 6.941 Å, c = 26.934 Å
K ×3; neighbours 6 O at 2.81 Å, 2 Cl at 3.19 Å
H ×36; neighbours 1 N at 1.02 Å
H ×18; neighbours 1 N at 1.02 Å
Ru ×3; neighbours 6 N at 2.10 Å
N ×18; neighbours 3 H at 1.02 Å, 1 Ru at 2.10 Å
Cl ×6; neighbours 4 O at 1.43 Å
Cl ×6; neighbours 1 K at 3.19 Å
O ×18; neighbours 1 Cl at 1.44 Å, 1 K at 2.81 Å
O ×6; neighbours 1 Cl at 1.43 Å
Volume 374.6 Å³ per formula unit, formation energy -0.487 eV/atom